Relaxed crystal structures (computed, ±0.05 eV/atom)

MgRhSbO4
Space group Pm (No. 6), 7 atoms in the conventional cell
Cell: a = 4.963 Å, b = 3.152 Å, c = 6.438 Å, β = 111.79 °
Mg ×1 at 0.0034 0.5000 0.3462; neighbours 4 O at 1.88–2.01 Å
Sb ×1 at 0.2115 0.5000 0.9061; neighbours 3 O at 2.03–2.05 Å
Rh ×1 at 0.5174 0.0000 0.5137; neighbours 6 O at 2.00–2.14 Å
O ×1 at 0.3403 0.5000 0.6415; neighbours 1 Mg at 2.01 Å, 1 Sb at 2.03 Å, 2 Rh at 2.11 Å
O ×1 at 0.9386 0.0000 0.7730; neighbours 2 Sb at 2.05 Å, 1 Rh at 2.14 Å
O ×1 at 0.1372 0.0000 0.2453; neighbours 2 Mg at 1.91 Å, 1 Rh at 2.03 Å
O ×1 at 0.6433 0.5000 0.3797; neighbours 1 Mg at 1.88 Å, 2 Rh at 2.00 Å
Volume 93.5 Å³ per formula unit, formation energy -1.469 eV/atom

Ag2As2O7
Space group P2_1/c (No. 14), 44 atoms in the conventional cell
Cell: a = 6.167 Å, b = 12.656 Å, c = 8.027 Å, β = 120.95 °
Ag ×4 at 0.2965 0.2405 0.9007; neighbours 4 O at 2.03–2.72 Å
Ag ×4 at 0.4156 0.9708 0.1639; neighbours 5 O at 2.06–2.48 Å
As ×4 at 0.8133 0.2019 0.4151; neighbours 4 O at 1.66–1.72 Å
As ×4 at 0.0052 0.0071 0.6798; neighbours 6 O at 1.71–1.93 Å
O ×4 at 0.8159 0.9475 0.4395; neighbours 2 As at 1.83–1.88 Å, 1 Ag at 2.34 Å
O ×4 at 0.8323 0.9565 0.7730; neighbours 1 As at 1.71 Å, 1 Ag at 2.06 Å
O ×4 at 0.2819 0.0645 0.8973; neighbours 1 As at 1.85 Å, 3 Ag at 2.20–2.23 Å
O ×4 at 0.8143 0.1320 0.5989; neighbours 2 As at 1.72–1.88 Å
O ×4 at 0.7912 0.1192 0.2396; neighbours 2 As at 1.70–1.93 Å
O ×4 at 0.0687 0.2777 0.5123; neighbours 1 As at 1.66 Å, 2 Ag at 2.03–2.72 Å
O ×4 at 0.5503 0.2756 0.3068; neighbours 1 As at 1.68 Å, 2 Ag at 2.07–2.48 Å
Volume 134.3 Å³ per formula unit, formation energy -0.825 eV/atom

HgC4NCl3
Space group P2_1 (No. 4), 36 atoms in the conventional cell
Cell: a = 6.822 Å, b = 13.420 Å, c = 8.846 Å, β = 108.09 °
Hg ×2 at 0.7825 0.6687 0.3716; neighbours 1 C at 2.09 Å, 3 Cl at 2.33–2.84 Å
Hg ×2 at 0.2969 0.5172 0.4151; neighbours 4 Cl at 2.36–3.22 Å
C ×2 at 0.8671 0.2865 0.6702; neighbours 2 C at 1.36–1.41 Å, 1 N at 1.38 Å
C ×2 at 0.5386 0.3890 0.5719; neighbours 1 N at 1.17 Å
C ×2 at 0.9337 0.2497 0.8272; neighbours 2 C at 1.21–1.41 Å
C ×2 at 0.9740 0.2077 0.9542; neighbours 1 C at 1.21 Å, 1 Cl at 1.62 Å
C ×2 at 0.0402 0.7625 0.4410; neighbours 1 N at 1.35 Å, 1 C at 1.36 Å, 1 Hg at 2.09 Å
C ×2 at 0.2400 0.8151 0.7184; neighbours 1 N at 1.16 Å, 1 C at 1.34 Å
C ×2 at 0.4935 0.8749 0.9792; neighbours 1 C at 1.22 Å, 1 Cl at 1.60 Å
C ×2 at 0.3653 0.8415 0.8618; neighbours 2 C at 1.22–1.34 Å
N ×2 at 0.6902 0.3439 0.6265; neighbours 2 C at 1.17–1.38 Å
N ×2 at 0.1394 0.7925 0.5916; neighbours 2 C at 1.16–1.35 Å
Cl ×2 at 0.0147 0.5190 0.5644; neighbours 2 Hg at 2.65–2.79 Å
Cl ×2 at 0.3412 0.4206 0.8658; neighbours 1 C at 1.60 Å
Cl ×2 at 0.5135 0.6014 0.1661; neighbours 2 Hg at 2.33–3.22 Å
Cl ×2 at 0.0231 0.1493 0.1221; neighbours 1 C at 1.62 Å
Cl ×2 at 0.5248 0.6445 0.5670; neighbours 2 Hg at 2.42–2.84 Å
Cl ×2 at 0.1087 0.4309 0.1833; neighbours 1 Hg at 2.36 Å
Volume 192.5 Å³ per formula unit, formation energy 0.327 eV/atom

Li4CuP6O18
Space group Cc (No. 9), 116 atoms in the conventional cell
Cell: a = 11.749 Å, b = 8.274 Å, c = 12.939 Å, β = 97.25 °
Li ×4 at 0.1603 0.2034 0.9319; neighbours 5 O at 1.92–2.22 Å
Li ×4 at 0.7891 0.5692 0.5194; neighbours 4 O at 1.89–2.15 Å
Li ×4 at 0.1860 0.5914 0.9779; neighbours 4 O at 1.93–2.13 Å
Li ×4 at 0.3369 0.6576 0.5669; neighbours 5 O at 1.92–2.21 Å
Cu ×4 at 0.0007 0.3105 0.7432; neighbours 5 O at 1.94–2.32 Å
P ×4 at 0.5743 0.4698 0.6162; neighbours 4 O at 1.47–1.62 Å
P ×4 at 0.7385 0.3235 0.7713; neighbours 4 O at 1.46–1.60 Å
P ×4 at 0.9282 0.6637 0.8909; neighbours 4 O at 1.47–1.62 Å
P ×4 at 0.0862 0.6327 0.6343; neighbours 4 O at 1.48–1.60 Å
P ×4 at 0.2685 0.2944 0.7263; neighbours 4 O at 1.47–1.60 Å
P ×4 at 0.4108 0.5004 0.8650; neighbours 4 O at 1.48–1.61 Å
O ×4 at 0.6544 0.4647 0.7261; neighbours 2 P at 1.59 Å
O ×4 at 0.6466 0.4670 0.5308; neighbours 1 P at 1.48 Å, 2 Li at 1.90–1.92 Å
O ×4 at 0.7632 0.3381 0.8846; neighbours 1 P at 1.46 Å, 1 Li at 1.89 Å
O ×4 at 0.8434 0.6615 0.9677; neighbours 1 P at 1.49 Å, 3 Li at 1.98–2.17 Å
O ×4 at 0.8352 0.3118 0.7060; neighbours 1 P at 1.50 Å, 1 Cu at 1.94 Å, 1 Li at 2.21 Å
O ×4 at 0.8551 0.6594 0.7764; neighbours 2 P at 1.59–1.62 Å
O ×4 at 0.9858 0.8400 0.8874; neighbours 2 P at 1.60 Å
O ×4 at 0.9894 0.1376 0.8502; neighbours 1 P at 1.49 Å, 1 Cu at 2.01 Å, 1 Li at 2.22 Å
O ×4 at 0.0212 0.5438 0.8963; neighbours 1 P at 1.47 Å, 1 Li at 2.12 Å
O ×4 at 0.0088 0.4948 0.6465; neighbours 1 P at 1.48 Å, 1 Cu at 1.98 Å
O ×4 at 0.9910 0.1012 0.6231; neighbours 1 P at 1.47 Å, 1 Li at 1.92 Å, 1 Cu at 2.32 Å
O ×4 at 0.0119 0.7952 0.6169; neighbours 2 P at 1.60–1.62 Å
O ×4 at 0.1581 0.6692 0.7448; neighbours 2 P at 1.59 Å
O ×4 at 0.1669 0.2997 0.7867; neighbours 1 P at 1.51 Å, 1 Cu at 1.96 Å, 1 Li at 2.05 Å
O ×4 at 0.1664 0.6222 0.5538; neighbours 1 P at 1.49 Å, 3 Li at 2.01–2.13 Å
O ×4 at 0.2477 0.2716 0.6124; neighbours 1 P at 1.47 Å, 2 Li at 2.13–2.15 Å
O ×4 at 0.3307 0.5118 0.9438; neighbours 1 P at 1.48 Å, 2 Li at 1.93–2.12 Å
O ×4 at 0.3420 0.4553 0.7529; neighbours 2 P at 1.60 Å
Volume 311.9 Å³ per formula unit, formation energy -2.413 eV/atom

Cd5S4Cl2
Space group Ibam (No. 72), 44 atoms in the conventional cell
Cell: a = 6.565 Å, b = 12.481 Å, c = 14.084 Å
Cd ×4 at 0.5000 0.0000 0.7500; neighbours 4 S at 2.52 Å
Cd ×8 at 0.0000 0.2011 0.2500; neighbours 4 S at 2.46–2.65 Å
Cd ×8 at 0.6945 0.3995 0.5000; neighbours 2 S at 2.45 Å, 2 Cl at 2.57–2.60 Å
S ×16 at 0.3039 0.8575 0.1618; neighbours 4 Cd at 2.45–2.65 Å
Cl ×8 at 0.8038 0.1076 0.5000; neighbours 2 Cd at 2.57–2.60 Å
Volume 288.5 Å³ per formula unit, formation energy -0.860 eV/atom

Tm3Ga
Space group P6_3/mmc (No. 194), 8 atoms in the conventional cell
Cell: a = 6.572 Å, c = 5.241 Å
Tm ×6 at 0.3443 0.1721 0.7500; neighbours 14 Tm at 3.18–4.71 Å, 4 Ga at 3.20–3.29 Å
Ga ×2 at 0.6667 0.3333 0.2500; neighbours 12 Tm at 3.20–3.29 Å
Volume 98.0 Å³ per formula unit, formation energy -0.298 eV/atom